Relaxed crystal structure (computed, ±0.03 eV/atom)

### LiVF4
Space group I4_1/a (No. 88), 24 atoms in the conventional cell, origin choice 2
Cell: a = 4.821 Å, c = 9.717 Å
Li ×4 at 0.0000 0.2500 0.6250; neighbours 4 F at 1.88 Å
V ×4 at 0.0000 0.7500 0.8750; neighbours 8 F at 2.02–2.10 Å
F ×16 at 0.7972 0.5249 0.7192; neighbours 1 Li at 1.88 Å, 2 V at 2.02–2.10 Å
Volume 56.5 Å³ per formula unit, formation energy −3.118 eV/atom

Relaxed crystal structures (±5 kJ/mol per atom)

Mo3P3O13
Space group Pm (No. 6), 38 atoms in the conventional cell
Cell: a = 7.522 Å, b = 6.427 Å, c = 10.781 Å, β = 100.67 °
Mo ×1 at 0.6251 0.0000 0.8016; neighbours 6 O at 1.96–2.16 Å
Mo ×1 at 0.3740 0.5000 0.1971; neighbours 6 O at 1.96–2.13 Å
Mo ×1 at 0.2223 0.0000 0.5513; neighbours 5 O at 1.91–2.05 Å
Mo ×2 at 0.9986 0.2500 0.0003; neighbours 6 O at 2.03–2.12 Å
Mo ×1 at 0.7688 0.5000 0.4493; neighbours 5 O at 2.01–2.07 Å
P ×1 at 0.7855 0.0000 0.5229; neighbours 4 O at 1.50–1.58 Å
P ×1 at 0.2176 0.5000 0.4741; neighbours 4 O at 1.52–1.54 Å
P ×1 at 0.2618 0.0000 0.2332; neighbours 4 O at 1.51–1.57 Å
P ×1 at 0.7356 0.5000 0.7677; neighbours 4 O at 1.50–1.58 Å
P ×1 at 0.6966 0.5000 0.1201; neighbours 4 O at 1.51–1.57 Å
P ×1 at 0.3002 0.0000 0.8791; neighbours 4 O at 1.51–1.57 Å
O ×1 at 0.6604 0.5000 0.2583; neighbours 1 P at 1.56 Å, 2 Mo at 2.07–2.13 Å
O ×2 at 0.2637 0.3050 0.5568; neighbours 1 P at 1.54 Å, 1 Mo at 1.98 Å
O ×1 at 0.2013 0.0000 0.3596; neighbours 1 P at 1.51 Å, 1 Mo at 2.04 Å
O ×2 at 0.7927 0.3035 0.0935; neighbours 1 P at 1.51 Å, 1 Mo at 2.03 Å
O ×1 at 0.3453 0.5000 0.3786; neighbours 1 P at 1.53 Å, 1 Mo at 2.01 Å
O ×1 at 0.1290 0.5000 0.0898; neighbours 3 Mo at 1.99–2.03 Å
O ×1 at 0.6663 0.0000 0.6240; neighbours 1 P at 1.53 Å, 1 Mo at 2.00 Å
O ×2 at 0.2038 0.8036 0.9054; neighbours 1 P at 1.51 Å, 1 Mo at 2.03 Å
O ×1 at 0.9875 0.0000 0.5960; neighbours 1 P at 1.58 Å, 1 Mo at 1.91 Å
O ×1 at 0.0203 0.5000 0.4083; neighbours 1 P at 1.52 Å, 1 Mo at 2.02 Å
O ×2 at 0.3708 0.8075 0.2140; neighbours 1 P at 1.52 Å, 1 Mo at 1.99 Å
O ×1 at 0.8684 0.0000 0.9105; neighbours 3 Mo at 1.98–2.03 Å
O ×2 at 0.6258 0.3076 0.7870; neighbours 1 P at 1.52 Å, 1 Mo at 1.98 Å
O ×1 at 0.4942 0.5000 0.0508; neighbours 1 P at 1.57 Å, 1 Mo at 1.96 Å
O ×1 at 0.7993 0.5000 0.6434; neighbours 1 P at 1.50 Å, 1 Mo at 2.06 Å
O ×2 at 0.7479 0.1890 0.4404; neighbours 1 P at 1.50 Å, 1 Mo at 2.01 Å
O ×1 at 0.3355 0.0000 0.7397; neighbours 1 P at 1.57 Å, 2 Mo at 2.05–2.16 Å
O ×1 at 0.9059 0.5000 0.8776; neighbours 1 P at 1.58 Å, 2 Mo at 2.12 Å
O ×1 at 0.0906 0.0000 0.1246; neighbours 1 P at 1.57 Å, 2 Mo at 2.12 Å
O ×1 at 0.5022 0.0000 0.9473; neighbours 1 P at 1.56 Å, 1 Mo at 1.96 Å
Volume 256.1 Å³ per formula unit, formation energy -3838 kJ/mol

Dy2Hf2Mo7O28
Space group C2/c (No. 15), 156 atoms in the conventional cell
Cell: a = 20.593 Å, b = 9.774 Å, c = 13.784 Å, β = 114.00 °
Dy ×8 at 0.8622 0.4877 0.5594; neighbours 8 O at 2.26–2.41 Å
Hf ×8 at 0.8868 0.0387 0.3157; neighbours 6 O at 2.04–2.09 Å
Mo ×8 at 0.6562 0.6150 0.4742; neighbours 4 O at 1.73–1.80 Å
Mo ×8 at 0.9386 0.6228 0.8528; neighbours 4 O at 1.73–1.82 Å
Mo ×8 at 0.7556 0.7534 0.1720; neighbours 4 O at 1.72–1.80 Å
Mo ×4 at 0.0000 0.7969 0.2500; neighbours 4 O at 1.73–1.80 Å
O ×8 at 0.9003 0.3964 0.2150; neighbours 1 Mo at 1.75 Å, 1 Dy at 2.26 Å
O ×8 at 0.5189 0.9638 0.4037; neighbours 1 Mo at 1.73 Å, 1 Dy at 2.34 Å
O ×8 at 0.9340 0.6960 0.1595; neighbours 1 Mo at 1.73 Å, 1 Dy at 2.38 Å
O ×8 at 0.5360 0.3999 0.1757; neighbours 1 Mo at 1.80 Å, 1 Hf at 2.06 Å
O ×8 at 0.8067 0.8148 0.7790; neighbours 1 Mo at 1.80 Å, 1 Hf at 2.09 Å
O ×8 at 0.8819 0.9957 0.4584; neighbours 1 Mo at 1.80 Å, 1 Hf at 2.05 Å
O ×8 at 0.6166 0.4221 0.8355; neighbours 1 Mo at 1.78 Å, 1 Hf at 2.09 Å
O ×8 at 0.6914 0.3882 0.2452; neighbours 1 Mo at 1.79 Å, 1 Hf at 2.09 Å
O ×8 at 0.8574 0.7154 0.5014; neighbours 1 Mo at 1.74 Å, 1 Dy at 2.35 Å
O ×8 at 0.5442 0.6957 0.1171; neighbours 1 Mo at 1.82 Å, 1 Hf at 2.04 Å
O ×8 at 0.7465 0.4179 0.0195; neighbours 1 Mo at 1.73 Å, 1 Dy at 2.40 Å
O ×8 at 0.7890 0.6855 0.9563; neighbours 1 Mo at 1.73 Å, 1 Dy at 2.33 Å
O ×8 at 0.8819 0.5529 0.9063; neighbours 1 Mo at 1.75 Å, 1 Dy at 2.34 Å
O ×8 at 0.8099 0.6221 0.1667; neighbours 1 Mo at 1.72 Å, 1 Dy at 2.41 Å
Volume 633.7 Å³ per formula unit, formation energy -9534 kJ/mol

MgTm4Ge4
Space group Pnma (No. 62), 36 atoms in the conventional cell
Cell: a = 7.053 Å, b = 14.413 Å, c = 7.562 Å
Tm ×8 at 0.5066 0.9063 0.1820; neighbours 7 Ge at 2.91–3.20 Å, 2 Mg at 3.42–3.48 Å, 9 Tm at 3.56–4.51 Å
Tm ×8 at 0.8325 0.3739 0.1761; neighbours 6 Ge at 2.78–2.99 Å, 2 Mg at 3.28–3.35 Å, 8 Tm at 3.56–4.02 Å
Mg ×4 at 0.6630 0.2500 0.5160; neighbours 5 Ge at 2.70–3.11 Å, 8 Tm at 3.28–3.48 Å
Ge ×8 at 0.6728 0.4641 0.4651; neighbours 1 Ge at 2.70 Å, 7 Tm at 2.78–3.20 Å, 1 Mg at 3.11 Å
Ge ×4 at 0.5268 0.2500 0.0939; neighbours 1 Ge at 2.56 Å, 1 Mg at 2.70 Å, 6 Tm at 2.84–3.08 Å
Ge ×4 at 0.7905 0.2500 0.8612; neighbours 1 Ge at 2.56 Å, 2 Mg at 2.76–2.79 Å, 6 Tm at 2.99–3.09 Å
Volume 192.2 Å³ per formula unit, formation energy -772 kJ/mol

BaSrEr4O8
Space group Pmc2_1 (No. 26), 28 atoms in the conventional cell
Cell: a = 3.396 Å, b = 11.939 Å, c = 10.173 Å
Ba ×2 at 0.5000 0.5995 0.7468; neighbours 8 O at 2.69–2.87 Å
Sr ×2 at 0.0000 0.8990 0.2538; neighbours 8 O at 2.60–2.91 Å
Er ×2 at 0.5000 0.6430 0.0754; neighbours 6 O at 2.24–2.31 Å
Er ×2 at 0.0000 0.8654 0.9267; neighbours 6 O at 2.20–2.32 Å
Er ×2 at 0.5000 0.1379 0.0774; neighbours 6 O at 2.20–2.31 Å
Er ×2 at 0.0000 0.3557 0.9211; neighbours 6 O at 2.24–2.33 Å
O ×2 at 0.5000 0.8303 0.0767; neighbours 3 Er at 2.24–2.32 Å, 2 Sr at 2.61 Å
O ×2 at 0.0000 0.6793 0.9306; neighbours 3 Er at 2.22–2.29 Å, 2 Ba at 2.70 Å
O ×2 at 0.5000 0.4666 0.9814; neighbours 3 Er at 2.24–2.31 Å, 2 Ba at 2.81–2.87 Å
O ×2 at 0.0000 0.0336 0.0157; neighbours 3 Er at 2.20 Å, 2 Sr at 2.78–2.91 Å
O ×2 at 0.5000 0.7728 0.3778; neighbours 3 Er at 2.29–2.33 Å, 2 Sr at 2.60 Å
O ×2 at 0.0000 0.7347 0.6171; neighbours 3 Er at 2.27–2.31 Å, 2 Ba at 2.69 Å
O ×2 at 0.5000 0.0783 0.2898; neighbours 3 Er at 2.27–2.30 Å, 2 Sr at 2.76 Å
O ×2 at 0.0000 0.4092 0.7097; neighbours 3 Er at 2.24–2.27 Å, 2 Ba at 2.86 Å
Volume 206.2 Å³ per formula unit, formation energy -4987 kJ/mol